## Relaxed crystal structure (calculated, ±0.03 eV/atom)

Y6CrSi2S14
Space group P1 (No. 1), 23 atoms in the conventional cell
Cell: a = 5.587 Å, b = 9.732 Å, c = 9.806 Å, α = 119.49 °, β = 90.30 °, γ = 90.01 °
Y ×1 at 0.2518 0.4344 0.9718
Y ×1 at 0.2491 0.0237 0.4622
Y ×1 at 0.2508 0.5414 0.5632
Y ×1 at 0.7539 0.8975 0.6942
Y ×1 at 0.7533 0.3115 0.2060
Y ×1 at 0.7558 0.7918 0.1044
Cr ×1 at 0.4802 0.6663 0.3320
Si ×1 at 0.8350 0.3352 0.6662
Si ×1 at 0.3425 0.9990 0.0007
S ×1 at 0.4623 0.3327 0.6646
S ×1 at 0.9692 0.0015 0.0037
S ×1 at 0.7315 0.5008 0.0731
S ×1 at 0.7159 0.9114 0.4238
S ×1 at 0.7168 0.5781 0.4893
S ×1 at 0.2295 0.8337 0.5933
S ×1 at 0.2453 0.4207 0.2458
S ×1 at 0.2439 0.7527 0.1743
S ×1 at 0.9864 0.5632 0.8099
S ×1 at 0.9860 0.1860 0.7449
S ×1 at 0.9838 0.2530 0.4394
S ×1 at 0.4910 0.7711 0.8565
S ×1 at 0.4910 0.1468 0.9198
S ×1 at 0.4919 0.0806 0.2275
Volume 464.2 Å³ per formula unit, formation energy -1.900 eV/atom